Relaxed crystal structures (calculated, from a machine-learned potential, ±1.2 kcal/mol per atom)

### SiO2
Space group I2_13 (No. 199), 72 atoms in the conventional cell
Cell: a = 10.044 Å
Si ×24 at 0.3656 0.5183 0.9036
O ×12 at 0.0000 0.7500 0.6763
O ×24 at 0.3889 0.9950 0.3999
O ×12 at 0.5000 0.7500 0.0825
Volume 42.2 Å³ per formula unit, formation energy −202 kcal/mol

### SmFe2Co2B
Space group Cmm2 (No. 35), 24 atoms in the conventional cell
Cell: a = 5.093 Å, b = 8.891 Å, c = 6.864 Å
Sm ×2 at 0.0000 0.5000 0.0018
Sm ×2 at 0.0000 0.5000 0.4910
Fe ×4 at 0.7500 0.2500 0.7120
Fe ×4 at 0.5000 0.3326 0.0042
Co ×2 at 0.5000 0.5000 0.2883
Co ×4 at 0.7500 0.2500 0.2912
Co ×2 at 0.5000 0.5000 0.7118
B ×4 at 0.5000 0.3357 0.4962
Volume 77.7 Å³ per formula unit, formation energy −30 kcal/mol